# Relaxed crystal structures (computed, machine-learned potential, ±0.03 eV/atom)

Cu2Fe3VP6O24
Space group P1 (No. 1), 36 atoms in the conventional cell
Cell: a = 8.249 Å, b = 8.250 Å, c = 8.492 Å, α = 92.04 °, β = 118.29 °, γ = 118.30 °
V ×1 at 0.2972 0.8586 0.1530; neighbours 6 O at 1.77–2.07 Å
Fe ×1 at 0.2910 0.3599 0.6493; neighbours 6 O at 1.91–2.18 Å
Fe ×1 at 0.7084 0.1438 0.8511; neighbours 6 O at 1.89–2.11 Å
Fe ×1 at 0.7114 0.6374 0.3538; neighbours 6 O at 1.90–2.08 Å
Cu ×1 at 0.0002 0.0008 0.9990; neighbours 6 O at 2.02–2.35 Å
Cu ×1 at 0.9991 0.5045 0.5006; neighbours 6 O at 2.00–2.30 Å
P ×1 at 0.5192 0.7512 0.9625; neighbours 4 O at 1.49–1.60 Å
P ×1 at 0.7952 0.0546 0.5369; neighbours 4 O at 1.49–1.60 Å
P ×1 at 0.2073 0.4522 0.2527; neighbours 4 O at 1.49–1.59 Å
P ×1 at 0.7995 0.5494 0.7555; neighbours 4 O at 1.51–1.57 Å
P ×1 at 0.2121 0.9464 0.4640; neighbours 4 O at 1.50–1.56 Å
P ×1 at 0.4780 0.2423 0.0340; neighbours 4 O at 1.51–1.58 Å
O ×1 at 0.8109 0.8932 0.4775; neighbours 1 P at 1.49 Å, 1 Fe at 1.90 Å
O ×1 at 0.4317 0.4945 0.3238; neighbours 1 P at 1.49 Å, 1 Fe at 1.90 Å
O ×1 at 0.6271 0.6824 0.1141; neighbours 1 P at 1.49 Å, 1 Fe at 1.93 Å
O ×1 at 0.6980 0.9138 0.9448; neighbours 1 P at 1.53 Å, 1 Cu at 2.03 Å, 1 Fe at 2.06 Å
O ×1 at 0.4080 0.8285 0.0283; neighbours 1 P at 1.60 Å, 1 V at 1.77 Å
O ×1 at 0.3231 0.5966 0.7716; neighbours 1 P at 1.51 Å, 1 Fe at 2.02 Å, 1 Cu at 2.27 Å
O ×1 at 0.8252 0.0664 0.7271; neighbours 1 P at 1.51 Å, 1 Fe at 1.99 Å, 1 Cu at 2.32 Å
O ×1 at 0.9563 0.2528 0.5404; neighbours 1 P at 1.53 Å, 1 Cu at 2.00 Å, 1 Fe at 2.11 Å
O ×1 at 0.8277 0.3955 0.8303; neighbours 1 P at 1.51 Å, 1 Fe at 1.89 Å
O ×1 at 0.1680 0.4587 0.4103; neighbours 1 P at 1.52 Å, 1 Cu at 2.04 Å, 1 Fe at 2.18 Å
O ×1 at 0.9837 0.7524 0.9181; neighbours 1 P at 1.57 Å, 1 Cu at 2.06 Å, 1 V at 2.07 Å
O ×1 at 0.4327 0.9834 0.6099; neighbours 1 P at 1.50 Å, 1 Fe at 1.91 Å
O ×1 at 0.5564 0.0024 0.3736; neighbours 1 P at 1.60 Å, 1 V at 1.77 Å
O ×1 at 0.0317 0.2580 0.0887; neighbours 1 P at 1.53 Å, 1 Cu at 2.08 Å, 1 Fe at 2.11 Å
O ×1 at 0.8312 0.5544 0.5903; neighbours 1 P at 1.54 Å, 1 Cu at 2.05 Å, 1 Fe at 2.08 Å
O ×1 at 0.2003 0.6251 0.1795; neighbours 1 P at 1.59 Å, 1 V at 1.77 Å
O ×1 at 0.0325 0.7485 0.4480; neighbours 1 P at 1.54 Å, 1 Cu at 2.00 Å, 1 Fe at 2.03 Å
O ×1 at 0.1722 0.9188 0.2633; neighbours 1 P at 1.56 Å, 1 V at 1.89 Å, 1 Cu at 2.35 Å
O ×1 at 0.6659 0.4029 0.2256; neighbours 1 P at 1.52 Å, 1 Fe at 1.96 Å, 1 Cu at 2.30 Å
O ×1 at 0.5754 0.1568 0.9764; neighbours 1 P at 1.51 Å, 1 Fe at 1.89 Å
O ×1 at 0.3050 0.0833 0.0689; neighbours 1 P at 1.58 Å, 1 V at 1.99 Å, 1 Cu at 2.02 Å
O ×1 at 0.3471 0.2990 0.8796; neighbours 1 P at 1.51 Å, 1 Fe at 1.93 Å
O ×1 at 0.5800 0.5179 0.6973; neighbours 1 P at 1.51 Å, 1 Fe at 1.91 Å
O ×1 at 0.1910 0.1137 0.5004; neighbours 1 P at 1.51 Å, 1 Fe at 1.91 Å
Volume 422.0 Å³ per formula unit, formation energy -2.120 eV/atom

BaCaSb4O8
Space group C2/m (No. 12), 28 atoms in the conventional cell
Cell: a = 9.029 Å, b = 11.532 Å, c = 5.426 Å, β = 125.48 °
Ba ×2 at 0.0000 0.0000 0.5000; neighbours 10 O at 2.75–3.13 Å
Ca ×2 at 0.5000 0.0000 0.0000; neighbours 6 O at 2.36–2.43 Å
Sb ×8 at 0.7357 0.1655 0.7387; neighbours 3 O at 1.93–2.06 Å
O ×4 at 0.6996 0.0000 0.8368; neighbours 2 Sb at 2.06 Å, 1 Ca at 2.43 Å, 1 Ba at 3.00 Å
O ×8 at 0.7104 0.1345 0.3662; neighbours 1 Sb at 1.93 Å, 1 Ca at 2.36 Å, 1 Ba at 2.75 Å
O ×4 at 0.5000 0.6357 0.0000; neighbours 2 Sb at 1.97 Å, 2 Ba at 3.13 Å
Volume 230.0 Å³ per formula unit, formation energy -2.027 eV/atom

HgN2S2O6
Space group P2_12_12_1 (No. 19), 44 atoms in the conventional cell
Cell: a = 7.138 Å, b = 7.680 Å, c = 12.471 Å
Hg ×4 at 0.2790 0.7097 0.2120; neighbours 5 O at 2.07–2.70 Å, 1 S at 2.36 Å
S ×4 at 0.3743 0.6712 0.8905; neighbours 4 O at 1.42–1.62 Å
S ×4 at 0.5961 0.7208 0.2656; neighbours 3 O at 1.43–1.64 Å, 1 Hg at 2.36 Å
N ×4 at 0.9031 0.3557 0.0799; neighbours 1 N at 1.10 Å
N ×4 at 0.4892 0.6424 0.5170; neighbours 1 N at 1.10 Å
O ×4 at 0.6723 0.7496 0.1431; neighbours 2 S at 1.62–1.64 Å
O ×4 at 0.5023 0.7968 0.8379; neighbours 1 S at 1.48 Å, 1 Hg at 2.07 Å
O ×4 at 0.6453 0.8722 0.3273; neighbours 1 S at 1.44 Å, 1 Hg at 2.69 Å
O ×4 at 0.6681 0.5571 0.3023; neighbours 1 S at 1.43 Å, 1 Hg at 2.70 Å
O ×4 at 0.3873 0.4998 0.8469; neighbours 1 S at 1.43 Å, 1 Hg at 2.61 Å
O ×4 at 0.3693 0.6881 0.0040; neighbours 1 S at 1.42 Å, 1 Hg at 2.68 Å
Volume 170.9 Å³ per formula unit, formation energy -0.925 eV/atom